## Relaxed crystal structures (calculated, machine-learned potential, ±0.03 eV per atom)

### MgCr2O5
Space group Pmmn (No. 59), 16 atoms in the conventional cell, origin choice 2
Cell: a = 3.189 Å, b = 11.855 Å, c = 4.746 Å
Mg ×2 at 0.2500 0.2500 0.0780; neighbours 6 O at 2.13–2.25 Å
Cr ×4 at 0.7500 0.1054 0.5429; neighbours 5 O at 1.68–2.08 Å
O ×2 at 0.2500 0.7500 0.6259; neighbours 2 Cr at 1.89 Å, 2 Mg at 2.13 Å
O ×4 at 0.2500 0.0670 0.3803; neighbours 3 Cr at 1.83–2.08 Å
O ×4 at 0.7500 0.3599 0.8852; neighbours 1 Cr at 1.68 Å, 2 Mg at 2.25 Å
Volume 89.7 Å³ per formula unit, formation energy -16.94 eV per formula unit

### Mg2Cr3O8
Space group P6_3mc (No. 186), 26 atoms in the conventional cell
Cell: a = 5.753 Å, c = 9.316 Å
Mg ×2 at 0.3333 0.6667 0.5189; neighbours 6 O at 2.07–2.08 Å
Mg ×2 at 0.3333 0.6667 0.9232; neighbours 4 O at 1.93–1.95 Å
Cr ×6 at 0.8370 0.1630 0.7438; neighbours 6 O at 1.85–1.99 Å
O ×6 at 0.1628 0.3256 0.6481; neighbours 2 Cr at 1.85 Å, 1 Mg at 2.08 Å
O ×6 at 0.4809 0.9618 0.3632; neighbours 2 Mg at 1.93–2.07 Å, 2 Cr at 1.95 Å
O ×2 at 0.0000 0.0000 0.8535; neighbours 3 Cr at 1.92 Å
O ×2 at 0.6667 0.3333 0.6326; neighbours 1 Mg at 1.95 Å, 3 Cr at 1.99 Å
Volume 133.5 Å³ per formula unit, formation energy -30.55 eV per formula unit
Same arrangement of atoms: Ca2Sn3O8, Zn2Fe3O8, Mg2Ni3O8, Zn2Co3O8

### MgCrO2
Space group C2/m (No. 12), 32 atoms in the conventional cell
Cell: a = 16.523 Å, b = 2.896 Å, c = 11.392 Å, β = 133.39 °
Mg ×4 at 0.3503 0.0000 0.2771; neighbours 5 O at 1.97–2.08 Å
Mg ×4 at 0.0778 0.0000 0.3751; neighbours 4 O at 1.94–1.96 Å
Cr ×4 at 0.6303 0.0000 0.9439; neighbours 4 O at 1.94–2.14 Å
Cr ×4 at 0.2118 0.0000 0.3176; neighbours 5 O at 2.05–2.26 Å
O ×4 at 0.3132 0.5000 0.9036; neighbours 3 Cr at 1.94–2.26 Å, 1 Mg at 1.97 Å
O ×4 at 0.3741 0.0000 0.6785; neighbours 2 Mg at 1.94 Å, 2 Cr at 2.05 Å
O ×4 at 0.5850 0.5000 0.7695; neighbours 3 Mg at 1.96–2.07 Å, 2 Cr at 2.14 Å
O ×4 at 0.3367 0.5000 0.3935; neighbours 3 Mg at 1.96–2.08 Å, 2 Cr at 2.16 Å
Volume 49.5 Å³ per formula unit, formation energy -8.86 eV per formula unit

## Relaxed crystal structures (±0.7 kcal/mol per atom)

### MgCr2O4
Space group P2/m (No. 10), 7 atoms in the conventional cell
Cell: a = 4.868 Å, b = 2.881 Å, c = 4.900 Å, β = 92.78 °
Mg ×1 at 0.0000 0.5000 0.5000; neighbours 6 O at 1.92–2.05 Å
Cr ×1 at 0.5000 0.0000 0.5000; neighbours 6 O at 1.97–2.14 Å
Cr ×1 at 0.0000 0.5000 0.0000; neighbours 6 O at 2.03 Å
O ×2 at 0.1590 0.0000 0.7611; neighbours 3 Cr at 2.03–2.14 Å, 2 Mg at 2.05 Å
O ×2 at 0.6815 0.5000 0.7146; neighbours 1 Mg at 1.92 Å, 3 Cr at 1.97–2.04 Å
Volume 68.6 Å³ per formula unit, formation energy -375 kcal/mol

### MgCr2O4
Space group P1 (No. 1), 7 atoms in the conventional cell
Cell: a = 2.905 Å, b = 4.995 Å, c = 5.296 Å, α = 110.07 °, β = 90.48 °, γ = 90.00 °
Mg ×1 at 0.5025 0.2939 0.4798; neighbours 6 O at 2.03–2.22 Å
Cr ×1 at 0.4998 0.4965 0.0161; neighbours 6 O at 1.94–2.02 Å
Cr ×1 at 0.9991 0.9766 0.9535; neighbours 6 O at 1.96–2.02 Å
O ×1 at 0.4964 0.0992 0.7683; neighbours 3 Cr at 1.96 Å, 1 Mg at 2.07 Å
O ×1 at 0.5027 0.9093 0.1787; neighbours 3 Cr at 1.94–1.98 Å, 1 Mg at 2.03 Å
O ×1 at 0.0029 0.3804 0.2186; neighbours 3 Cr at 2.01–2.02 Å, 2 Mg at 2.14–2.16 Å
O ×1 at 0.9966 0.5524 0.7739; neighbours 3 Cr at 2.00–2.02 Å, 2 Mg at 2.18–2.22 Å
Volume 72.2 Å³ per formula unit, formation energy -400 kcal/mol